## CaQ2Ge4O12 in Cmme (No. 67): Q = Gd, Ho, Er and Tm (calculated, ±0.03 eV/atom)

| compound | a (Å) | b (Å) | c (Å) | volume per formula unit (Å³) | Q–O distance (Å) | formation energy (eV/atom) |
| --- | --- | --- | --- | --- | --- | --- |
| CaGd2Ge4O12 | 14.198 | 14.257 | 5.080 | 257.1 | 2.24 | -2.715 |
| CaHo2Ge4O12 | 14.097 | 14.127 | 5.043 | 251.1 | 2.19 | -2.746 |
| CaEr2Ge4O12 | 14.077 | 14.099 | 5.031 | 249.6 | 2.18 | -2.752 |
| CaTm2Ge4O12 | 14.046 | 14.059 | 5.024 | 248.0 | 2.17 | -2.751 |